Relaxed crystal structures (computed, machine-learned potential, ±6 kJ/mol per atom)

### UNb
Space group Cmmm (No. 65), 4 atoms in the conventional cell
Cell: a = 3.132 Å, b = 4.980 Å, c = 5.018 Å
U ×2 at 0.0000 0.0000 0.0000; neighbours 6 U at 2.94–3.13 Å, 8 Nb at 2.96–3.54 Å
Nb ×2 at 0.5000 0.0000 0.5000; neighbours 6 Nb at 2.94–3.13 Å, 8 U at 2.96–3.54 Å
Volume 39.1 Å³ per formula unit, formation energy 29 kJ/mol

---

### U3Nb
Space group Cmcm (No. 63), 16 atoms in the conventional cell
Cell: a = 5.888 Å, b = 10.757 Å, c = 5.193 Å
U ×4 at 0.5000 0.2238 0.7500; neighbours 18 U at 2.77–4.84 Å, 4 Nb at 2.87–3.02 Å
U ×8 at 0.2269 0.4336 0.7500; neighbours 17 U at 2.67–4.84 Å, 4 Nb at 2.94–3.22 Å
Nb ×4 at 0.5000 0.3378 0.2500; neighbours 12 U at 2.87–3.22 Å
Volume 82.2 Å³ per formula unit, formation energy 78 kJ/mol